## Crystal structure (calculated, ±5 kJ/mol per atom)

### La2AgZn
Space group Fm-3m (No. 225), 16 atoms in the conventional cell
Cell: a = 7.547 Å
La ×8 at 0.2500 0.7500 0.7500; neighbours 4 Zn at 3.27 Å, 4 Ag at 3.27 Å, 6 La at 3.77 Å
Zn ×4 at 0.0000 0.5000 0.0000; neighbours 8 La at 3.27 Å
Ag ×4 at 0.0000 0.0000 0.0000; neighbours 8 La at 3.27 Å
Volume 107.5 Å³ per formula unit, formation energy -94 kJ/mol
Same arrangement of atoms: LiCa2Pb, Sm2ZnGa, LiAc2Ga, Sc2HgIn

* * *

## Crystal structure (±0.03 eV per atom)

Mg3GaO4
Space group Pm-3m (No. 221), 8 atoms in the conventional cell
Cell: a = 4.296 Å
Mg ×3 at 0.5000 0.0000 0.0000; neighbours 6 O at 2.15 Å
Ga ×1 at 0.5000 0.5000 0.5000; neighbours 6 O at 2.15 Å
O ×3 at 0.0000 0.5000 0.5000; neighbours 2 Ga at 2.15 Å, 4 Mg at 2.15 Å
O ×1 at 0.0000 0.0000 0.0000; neighbours 6 Mg at 2.15 Å
Volume 79.3 Å³ per formula unit, formation energy -20.29 eV per formula unit
Same arrangement of atoms: RbMg3O4, TaV3N4, KMg3O4, NaMg3O4